Crystal structure (calculated, from a machine-learned potential, ±0.05 eV per atom)

Ag11Hg9
Space group P3m1 (No. 156), 20 atoms in the conventional cell
Cell: a = 3.023 Å, c = 47.268 Å
Ag ×1 at 0.6667 0.3333 0.7240; neighbours 12 Ag at 2.85–3.02 Å
Ag ×1 at 0.6667 0.3333 0.9192; neighbours 12 Ag at 2.84–3.02 Å
Ag ×1 at 0.0000 0.0000 0.1796; neighbours 6 Hg at 2.92 Å, 6 Ag at 3.02 Å
Ag ×1 at 0.0000 0.0000 0.2787; neighbours 6 Hg at 2.92 Å, 6 Ag at 3.02 Å
Ag ×1 at 0.0000 0.0000 0.3780; neighbours 6 Hg at 2.92 Å, 6 Ag at 3.02 Å
Ag ×1 at 0.0000 0.0000 0.4773; neighbours 6 Hg at 2.93 Å, 6 Ag at 3.02 Å
Ag ×1 at 0.0000 0.0000 0.6764; neighbours 9 Ag at 2.85–3.02 Å, 3 Hg at 2.94 Å
Ag ×1 at 0.0000 0.0000 0.7715; neighbours 9 Ag at 2.85–3.02 Å, 3 Hg at 2.94 Å
Ag ×1 at 0.0000 0.0000 0.8716; neighbours 9 Ag at 2.85–3.02 Å, 3 Hg at 2.94 Å
Ag ×1 at 0.0000 0.0000 0.9666; neighbours 9 Ag at 2.84–3.02 Å, 3 Hg at 2.94 Å
Ag ×1 at 0.0000 0.0000 0.5767; neighbours 6 Hg at 2.93 Å, 6 Ag at 3.02 Å
Hg ×1 at 0.6667 0.3333 0.0167; neighbours 3 Ag at 2.94 Å, 9 Hg at 3.02–3.20 Å
Hg ×1 at 0.6667 0.3333 0.1299; neighbours 3 Ag at 2.93 Å, 9 Hg at 3.02–3.19 Å
Hg ×1 at 0.6667 0.3333 0.3284; neighbours 6 Ag at 2.92 Å, 6 Hg at 3.02 Å
Hg ×1 at 0.6667 0.3333 0.5270; neighbours 6 Ag at 2.93 Å, 6 Hg at 3.02 Å
Hg ×1 at 0.6667 0.3333 0.2292; neighbours 6 Ag at 2.92 Å, 6 Hg at 3.02 Å
Hg ×1 at 0.6667 0.3333 0.4277; neighbours 6 Ag at 2.93 Å, 6 Hg at 3.02 Å
Hg ×1 at 0.6667 0.3333 0.8216; neighbours 6 Ag at 2.94 Å, 6 Hg at 3.02 Å
Hg ×1 at 0.6667 0.3333 0.6265; neighbours 6 Ag at 2.93 Å, 6 Hg at 3.02 Å
Hg ×1 at 0.0000 0.0000 0.0734; neighbours 12 Hg at 3.02–3.20 Å
Volume 374.2 Å³ per formula unit, formation energy -0.04 eV per formula unit

---

Crystal structures (±1.2 kcal/mol per atom)

### Ag3Hg
Space group Pm-3m (No. 221), 4 atoms in the conventional cell
Cell: a = 4.122 Å
Ag ×3 at 0.5000 0.0000 0.5000
Hg ×1 at 0.0000 0.0000 0.0000
Volume 70.0 Å³ per formula unit, formation energy -4 kcal/mol

### Ho2AgHg
Space group Fm-3m (No. 225), 16 atoms in the conventional cell
Cell: a = 7.218 Å
Ho ×8 at 0.7500 0.7500 0.7500
Ag ×4 at 0.0000 0.5000 0.5000
Hg ×4 at 0.0000 0.5000 0.0000
Volume 94.0 Å³ per formula unit, formation energy -44 kcal/mol

### Ag2HgI4
Space group P1 (No. 1), 21 atoms in the conventional cell
Cell: a = 4.524 Å, b = 4.552 Å, c = 42.116 Å, α = 89.30 °, β = 89.71 °, γ = 62.20 °
Ag ×1 at 0.4827 0.8488 0.1820
Ag ×1 at 0.1410 0.5229 0.2695
Ag ×1 at 0.4703 0.8452 0.3584
Ag ×1 at 0.9480 0.3189 0.8104
Ag ×1 at 0.1158 0.4728 0.9472
Ag ×1 at 0.5963 0.9528 0.9042
Hg ×1 at 0.2384 0.0655 0.4685
Hg ×1 at 0.1920 0.5980 0.5714
Hg ×1 at 0.7477 0.1259 0.6777
I ×1 at 0.7475 0.2609 0.0379
I ×1 at 0.9276 0.9229 0.0936
I ×1 at 0.1421 0.5100 0.1641
I ×1 at 0.4805 0.8686 0.2518
I ×1 at 0.1385 0.5033 0.3394
I ×1 at 0.6988 0.8302 0.4237
I ×1 at 0.7443 0.3102 0.5096
I ×1 at 0.5146 0.8971 0.6324
I ×1 at 0.0060 0.3810 0.7176
I ×1 at 0.2870 0.6642 0.7920
I ×1 at 0.9296 0.2918 0.8803
I ×1 at 0.4522 0.8096 0.9681
Volume 255.8 Å³ per formula unit, formation energy -37 kcal/mol

### Ag2HgI4
Space group I-4 (No. 82), 14 atoms in the conventional cell
Cell: a = 6.279 Å, c = 12.605 Å
Ag ×2 at 0.5000 0.0000 0.7500
Ag ×2 at 0.5000 0.5000 0.5000
Hg ×2 at 0.0000 0.0000 0.5000
I ×8 at 0.2265 0.7299 0.6348
Volume 248.5 Å³ per formula unit, formation energy -56 kcal/mol